## Crystal structures (calculated, machine-learned potential, ±0.7 kcal/mol per atom)

Fe3Sb5I3O9
Space group P-1 (No. 2), 40 atoms in the conventional cell
Cell: a = 7.960 Å, b = 8.780 Å, c = 12.105 Å, α = 78.17 °, β = 85.14 °, γ = 70.35 °
Fe ×2 at 0.7060 0.9916 0.3539; neighbours 3 O at 1.93–2.11 Å, 2 I at 2.83–3.00 Å
Fe ×2 at 0.0215 0.9542 0.1316; neighbours 4 O at 2.02–2.18 Å, 2 I at 3.04–3.28 Å
Fe ×2 at 0.6141 0.0940 0.0572; neighbours 5 O at 2.00–2.28 Å, 1 I at 2.92 Å
Sb ×2 at 0.8771 0.1869 0.5028; neighbours 3 O at 1.94–2.09 Å, 1 I at 3.13 Å
Sb ×2 at 0.2420 0.1695 0.2587; neighbours 4 O at 2.03–2.18 Å
Sb ×2 at 0.5334 0.2129 0.7522; neighbours 3 O at 1.97–2.06 Å
Sb ×2 at 0.1862 0.2764 0.9814; neighbours 4 O at 1.99–2.23 Å
Sb ×2 at 0.7844 0.3273 0.2005; neighbours 3 O at 1.97–1.99 Å
I ×2 at 0.7178 0.3659 0.9236; neighbours 2 Fe at 2.92–3.04 Å
I ×2 at 0.9043 0.6737 0.3138; neighbours 2 Fe at 2.83–3.28 Å
I ×2 at 0.4835 0.3101 0.4208; neighbours 1 Fe at 3.00 Å, 1 Sb at 3.13 Å
O ×2 at 0.1447 0.0646 0.9833; neighbours 1 Sb at 1.99 Å, 3 Fe at 2.05–2.18 Å
O ×2 at 0.8585 0.9700 0.4820; neighbours 1 Fe at 1.99 Å, 2 Sb at 2.03–2.09 Å
O ×2 at 0.7785 0.1063 0.1951; neighbours 1 Sb at 1.97 Å, 3 Fe at 2.11–2.25 Å
O ×2 at 0.4425 0.1401 0.9046; neighbours 2 Sb at 1.98–2.23 Å, 2 Fe at 2.20–2.28 Å
O ×2 at 0.7879 0.0453 0.7687; neighbours 1 Fe at 2.02 Å, 2 Sb at 2.06 Å
O ×2 at 0.5092 0.0261 0.6960; neighbours 1 Fe at 1.93 Å, 2 Sb at 1.97–2.16 Å
O ×2 at 0.0310 0.2791 0.1349; neighbours 3 Sb at 1.99–2.18 Å
O ×2 at 0.0756 0.7594 0.6580; neighbours 2 Sb at 1.94–1.99 Å
O ×2 at 0.6368 0.7977 0.8942; neighbours 1 Fe at 2.00 Å, 2 Sb at 2.00–2.03 Å
Volume 389.9 Å³ per formula unit, formation energy −589 kcal/mol

---

Pr7FeI12
Space group P-1 (No. 2), 20 atoms in the conventional cell
Cell: a = 9.570 Å, b = 9.796 Å, c = 9.844 Å, α = 107.67 °, β = 107.29 °, γ = 106.89 °
Pr ×2 at 0.6045 0.8168 0.5338; neighbours 5 I at 3.14–3.32 Å
Pr ×2 at 0.7845 0.5311 0.5944; neighbours 5 I at 3.21–3.43 Å
Pr ×1 at 0.0000 0.0000 0.0000; neighbours 6 I at 3.14 Å
Pr ×2 at 0.5284 0.6046 0.8151; neighbours 5 I at 3.12–3.31 Å
Fe ×1 at 0.5000 0.5000 0.5000
I ×2 at 0.5780 0.7354 0.1856; neighbours 3 Pr at 3.18–3.31 Å
I ×2 at 0.6471 0.9756 0.8914; neighbours 3 Pr at 3.14–3.24 Å
I ×2 at 0.1756 0.5742 0.7287; neighbours 3 Pr at 3.12–3.43 Å
I ×2 at 0.0215 0.1066 0.3439; neighbours 3 Pr at 3.15–3.26 Å
I ×2 at 0.8934 0.6531 0.9720; neighbours 3 Pr at 3.15–3.26 Å
I ×2 at 0.2591 0.8117 0.4189; neighbours 3 Pr at 3.14–3.32 Å
Volume 762.5 Å³ per formula unit, formation energy −637 kcal/mol

---

Pr12Fe2I17
Space group P-1 (No. 2), 31 atoms in the conventional cell
Cell: a = 9.619 Å, b = 11.518 Å, c = 11.637 Å, α = 74.12 °, β = 75.41 °, γ = 66.77 °
Pr ×2 at 0.4556 0.4767 0.3314; neighbours 5 I at 3.15–3.34 Å
Pr ×2 at 0.8249 0.1837 0.5773; neighbours 5 I at 3.15–3.35 Å
Pr ×2 at 0.5906 0.7601 0.2749; neighbours 5 I at 3.21–3.43 Å
Pr ×2 at 0.4383 0.3372 0.0017; neighbours 5 I at 3.19–3.33 Å
Pr ×2 at 0.7130 0.0006 0.9092; neighbours 5 I at 3.19–3.40 Å
Pr ×2 at 0.1501 0.7118 0.1525; neighbours 5 I at 3.18–3.45 Å
Fe ×2 at 0.6300 0.2630 0.7881
I ×2 at 0.7593 0.4704 0.4115; neighbours 4 Pr at 3.23–3.25 Å
I ×2 at 0.7938 0.5882 0.7434; neighbours 3 Pr at 3.15–3.33 Å
I ×2 at 0.0506 0.1149 0.3156; neighbours 3 Pr at 3.16–3.35 Å
I ×2 at 0.8813 0.7890 0.3723; neighbours 3 Pr at 3.17–3.43 Å
I ×2 at 0.4604 0.9398 0.8227; neighbours 4 Pr at 3.21–3.26 Å
I ×2 at 0.4306 0.8342 0.5349; neighbours 3 Pr at 3.15–3.34 Å
I ×2 at 0.1397 0.3126 0.9531; neighbours 4 Pr at 3.19–3.45 Å
I ×2 at 0.2961 0.6422 0.8866; neighbours 4 Pr at 3.21–3.25 Å
I ×1 at 0.0000 0.0000 0.0000; neighbours 4 Pr at 3.19–3.25 Å
Volume 1124.3 Å³ per formula unit, formation energy −916 kcal/mol